Polymorphs of Pd2AgAu (computed, ±0.6 kcal/mol)

a) R3m, 62.2 Å³ per formula unit, relative energy 4.0 kcal/mol
   Ag: 3 Pd at 2.79 Å, 6 Ag at 2.80 Å, 3 Au at 2.87 Å
   Pd: 9 Pd at 2.75–2.80 Å, 3 Au at 2.81 Å
   Pd: 9 Pd at 2.75–2.80 Å, 3 Ag at 2.79 Å
   Au: 6 Au at 2.80 Å, 3 Pd at 2.81 Å, 3 Ag at 2.87 Å

b) I-4m2, 62.1 Å³ per formula unit, relative energy 0.0 kcal/mol
   Ag: 8 Pd at 2.80 Å, 4 Au at 2.80 Å
   Pd: 4 Au at 2.80 Å, 4 Ag at 2.80 Å, 4 Pd at 2.80 Å
   Pd: 4 Ag at 2.80 Å, 4 Au at 2.80 Å, 4 Pd at 2.80 Å
   Au: 8 Pd at 2.80 Å, 4 Ag at 2.80 Å

Polymorphs of PdAuO2

1) Cmcm, 52.8 Å³ per formula unit, energy above the lowest 3.1 kcal/mol; a = 3.033 Å, b = 5.757 Å, c = 12.095 Å
   Pd (0.500, 0.000, 0.000): 6 O at 2.03–2.22 Å
   Au (0.500, 0.353, 0.750): 2 O at 2.02 Å
   O (0.500, 0.343, 0.917): 1 Au at 2.02 Å, 3 Pd at 2.03–2.22 Å
2) C2/m, 53.8 Å³ per formula unit, energy above the lowest 0.0 kcal/mol; a = 12.394 Å, b = 3.022 Å, c = 6.073 Å, β = 108.8 °
   Pd (0.500, 0.500, 0.000): 4 O at 2.02 Å
   Pd (0.500, 0.000, 0.500): 6 O at 2.00–2.03 Å
   Au (0.267, 0.000, 0.716): 2 O at 2.00–2.05 Å
   O (0.061, 0.500, 0.227): 3 Pd at 2.02 Å, 1 Au at 2.05 Å
   O (0.401, 0.500, 0.335): 1 Au at 2.00 Å, 2 Pd at 2.00 Å
3) C2/m, 52.8 Å³ per formula unit, energy above the lowest 3.0 kcal/mol; a = 5.760 Å, b = 3.031 Å, c = 6.231 Å, β = 104.1 °
   Pd (0.500, 0.000, 0.000): 6 O at 2.03–2.22 Å
   Au (0.500, 0.500, 0.500): 2 O at 2.02 Å
   O (0.887, 0.000, 0.167): 1 Au at 2.02 Å, 3 Pd at 2.03–2.22 Å

Polymorphs of PdAu3 (±3 kJ/mol)

A) P6_3/mmc, 64.6 Å³ per formula unit, relative energy 6.0 kJ/mol
   Pd: 12 Au at 2.82–2.84 Å
   Au: 8 Au at 2.81–2.85 Å, 4 Pd at 2.82–2.84 Å
B) I4/mmm, 64.4 Å³ per formula unit, relative energy 0.0 kJ/mol
   Pd: 12 Au at 2.83–2.85 Å
   Au: 8 Au at 2.83–2.85 Å, 4 Pd at 2.83 Å
   Au: 8 Au at 2.83 Å, 4 Pd at 2.85 Å
C) Pm-3m, 64.4 Å³ per formula unit, relative energy 1.2 kJ/mol
   Pd: 12 Au at 2.83 Å
   Au: 4 Pd at 2.83 Å, 8 Au at 2.83 Å

J2PdAu, J = Pm, Tm, Yb and Lu, space group Fm-3m (No. 225) (±1.2 kcal/mol per atom)

compound,a (Å),J–Au distance (Å),formation energy from the elements (kcal/mol)
Pm2PdAu,7.162,3.10,-72
Tm2PdAu,6.934,3.00,-82
Yb2PdAu,7.017,3.04,-67
Lu2PdAu,6.882,2.98,-83